Crystal structure (computed, machine-learned potential, ±3 kJ/mol per atom)

SrMgNiO3
Space group Imm2 (No. 44), 12 atoms in the conventional cell
Cell: a = 3.267 Å, b = 4.129 Å, c = 10.549 Å
Sr ×2 at 0.5000 0.0000 0.1313; neighbours 8 O at 2.62–2.65 Å
Mg ×2 at 0.5000 0.0000 0.8228; neighbours 5 O at 2.00–2.06 Å
Ni ×2 at 0.0000 0.5000 0.9465; neighbours 5 O at 1.97–2.07 Å
O ×2 at 0.5000 0.5000 0.8261; neighbours 2 Mg at 2.06 Å, 2 Ni at 2.07 Å, 2 Sr at 2.62 Å
O ×2 at 0.0000 0.5000 0.1331; neighbours 1 Ni at 1.97 Å, 1 Mg at 2.00 Å, 4 Sr at 2.63 Å
O ×2 at 0.0000 0.0000 0.9340; neighbours 2 Mg at 2.01 Å, 2 Ni at 2.07 Å, 2 Sr at 2.65 Å
Volume 71.2 Å³ per formula unit, formation energy -1397 kJ/mol


Crystal structures (±0.03 eV/atom)

SrMgNi4O8
Space group Cm (No. 8), 28 atoms in the conventional cell
Cell: a = 10.565 Å, b = 5.564 Å, c = 6.390 Å, β = 122.35 °
Sr ×2; neighbours 6 O at 2.38–2.41 Å
Mg ×2; neighbours 4 O at 1.98–2.08 Å
Ni ×2; neighbours 6 O at 1.85–2.19 Å
Ni ×4; neighbours 6 O at 1.85–2.28 Å
Ni ×2; neighbours 6 O at 1.88–2.23 Å
O ×4; neighbours 3 Ni at 1.90–2.28 Å, 1 Mg at 2.08 Å, 1 Sr at 2.39 Å
O ×4; neighbours 3 Ni at 1.85–2.11 Å, 1 Sr at 2.38 Å
O ×2; neighbours 3 Ni at 1.87–2.02 Å, 1 Sr at 2.41 Å
O ×2; neighbours 3 Ni at 1.85–2.06 Å
O ×2; neighbours 3 Ni at 1.92–2.23 Å, 1 Mg at 1.98 Å
O ×2; neighbours 3 Ni at 1.93–2.19 Å, 1 Mg at 2.04 Å, 1 Sr at 2.41 Å
Volume 158.7 Å³ per formula unit, formation energy −1.536 eV/atom

Mg2NiTaO6
Space group P2_1/m (No. 11), 20 atoms in the conventional cell
Cell: a = 5.048 Å, b = 7.380 Å, c = 5.349 Å, β = 93.05 °
Mg ×2; neighbours 6 O at 2.04–2.33 Å
Mg ×2; neighbours 6 O at 2.03–2.44 Å
Ta ×2; neighbours 6 O at 1.94–1.99 Å
Ni ×2; neighbours 6 O at 1.87–2.07 Å
O ×4; neighbours 1 Ni at 1.87 Å, 1 Ta at 1.96 Å, 2 Mg at 2.04–2.44 Å
O ×4; neighbours 1 Ta at 1.94 Å, 1 Ni at 2.07 Å, 2 Mg at 2.09–2.33 Å
O ×2; neighbours 2 Ta at 1.99 Å, 2 Mg at 2.03–2.31 Å
O ×2; neighbours 2 Ni at 2.00 Å, 2 Mg at 2.05–2.07 Å
Volume 99.5 Å³ per formula unit, formation energy −2.490 eV/atom

Mg2NiTa2O8
Space group C2/c (No. 15), 52 atoms in the conventional cell
Cell: a = 18.682 Å, b = 5.885 Å, c = 5.124 Å, β = 90.01 °
Mg ×8; neighbours 6 O at 1.97–2.41 Å
Ta ×8; neighbours 6 O at 1.83–2.32 Å
Ni ×4; neighbours 6 O at 2.04–2.10 Å
O ×8; neighbours 2 Ta at 1.95–2.04 Å, 1 Ni at 2.10 Å
O ×8; neighbours 1 Ta at 1.83 Å, 2 Ni at 2.04–2.07 Å
O ×8; neighbours 3 Mg at 2.00–2.41 Å, 2 Ta at 2.03–2.32 Å
O ×8; neighbours 1 Ta at 1.94 Å, 3 Mg at 1.97–2.07 Å
Volume 140.8 Å³ per formula unit, formation energy −2.840 eV/atom

MgNiTe4O12
Space group P1 (No. 1), 18 atoms in the conventional cell
Cell: a = 5.172 Å, b = 5.510 Å, c = 8.102 Å, α = 94.84 °, β = 90.44 °, γ = 90.31 °
Mg ×1; neighbours 4 O at 1.93–2.06 Å
Ni ×1; neighbours 6 O at 1.96–2.10 Å
Te ×1; neighbours 6 O at 1.84–2.14 Å
Te ×1; neighbours 6 O at 1.83–2.06 Å
Te ×1; neighbours 5 O at 1.91–2.39 Å
Te ×1; neighbours 4 O at 1.92–2.30 Å
O ×1; neighbours 2 Te at 1.98–2.04 Å, 1 Ni at 2.10 Å
O ×1; neighbours 1 Te at 1.84 Å, 1 Mg at 1.94 Å
O ×1; neighbours 2 Te at 1.92–1.97 Å
O ×1; neighbours 2 Te at 1.98–2.00 Å, 1 Ni at 2.02 Å
O ×1; neighbours 2 Te at 1.91–1.96 Å
O ×1; neighbours 1 Te at 1.83 Å, 1 Mg at 2.03 Å
O ×1; neighbours 2 Te at 1.95–2.06 Å, 1 Ni at 2.02 Å
O ×1; neighbours 2 Te at 1.89–2.30 Å, 1 Ni at 1.96 Å
O ×1; neighbours 2 Te at 1.89–2.26 Å, 1 Ni at 2.04 Å
O ×1; neighbours 1 Te at 1.87 Å, 1 Mg at 1.93 Å
O ×1; neighbours 2 Te at 1.91–2.14 Å, 1 Ni at 2.10 Å
O ×1; neighbours 2 Te at 1.90–2.39 Å, 1 Mg at 2.06 Å
Volume 230.1 Å³ per formula unit, formation energy −1.212 eV/atom

MgNiTe4O12
Space group P1 (No. 1), 18 atoms in the conventional cell
Cell: a = 5.136 Å, b = 5.777 Å, c = 7.990 Å, α = 77.84 °, β = 89.61 °, γ = 89.75 °
Mg ×1; neighbours 6 O at 2.02–2.14 Å
Ni ×1; neighbours 6 O at 2.03–2.10 Å
Te ×1; neighbours 6 O at 1.87–1.98 Å
Te ×1; neighbours 6 O at 1.88–1.97 Å
Te ×1; neighbours 4 O at 1.89–2.34 Å
Te ×1; neighbours 4 O at 1.89–2.33 Å
O ×1; neighbours 1 Te at 1.91 Å, 1 Ni at 2.04 Å, 1 Mg at 2.08 Å
O ×1; neighbours 2 Te at 1.89–1.94 Å
O ×1; neighbours 2 Te at 1.98–2.01 Å, 1 Mg at 2.07 Å
O ×1; neighbours 2 Te at 1.97–2.01 Å, 1 Ni at 2.07 Å
O ×1; neighbours 2 Te at 1.91–1.96 Å
O ×1; neighbours 2 Te at 1.89–1.94 Å
O ×1; neighbours 1 Te at 1.90 Å, 1 Ni at 2.03 Å, 1 Mg at 2.10 Å
O ×1; neighbours 1 Te at 1.90 Å, 1 Mg at 2.04 Å, 1 Ni at 2.10 Å
O ×1; neighbours 2 Te at 1.88–2.34 Å, 1 Ni at 2.09 Å
O ×1; neighbours 2 Te at 1.87–2.33 Å, 1 Mg at 2.14 Å
O ×1; neighbours 1 Te at 1.90 Å, 1 Mg at 2.02 Å, 1 Ni at 2.09 Å
O ×1; neighbours 2 Te at 1.92–1.96 Å
Volume 231.7 Å³ per formula unit, formation energy −1.276 eV/atom

MgNiTe4O12
Space group P1 (No. 1), 18 atoms in the conventional cell
Cell: a = 5.222 Å, b = 5.463 Å, c = 7.954 Å, α = 96.10 °, β = 92.93 °, γ = 90.80 °
Mg ×1; neighbours 5 O at 1.93–2.23 Å
Ni ×1; neighbours 6 O at 1.99–2.24 Å
Te ×1; neighbours 6 O at 1.86–1.98 Å
Te ×1; neighbours 6 O at 1.88–2.00 Å
Te ×1; neighbours 4 O at 1.86–2.43 Å
Te ×1; neighbours 3 O at 1.92 Å
O ×1; neighbours 1 Te at 1.88 Å, 1 Mg at 2.00 Å, 1 Ni at 2.16 Å
O ×1; neighbours 2 Te at 1.86–1.98 Å
O ×1; neighbours 1 Te at 1.86 Å, 1 Mg at 1.93 Å
O ×1; neighbours 2 Te at 1.90–2.43 Å, 1 Ni at 2.06 Å, 1 Mg at 2.23 Å
O ×1; neighbours 2 Te at 1.93 Å
O ×1; neighbours 2 Te at 1.93 Å
O ×1; neighbours 1 Te at 1.90 Å, 1 Ni at 2.04 Å, 1 Mg at 2.15 Å
O ×1; neighbours 1 Te at 1.87 Å, 1 Ni at 1.99 Å
O ×1; neighbours 2 Te at 1.94–2.04 Å, 1 Ni at 2.24 Å
O ×1; neighbours 2 Te at 1.92–1.98 Å
O ×1; neighbours 1 Te at 1.91 Å, 1 Mg at 2.02 Å, 1 Ni at 2.11 Å
O ×1; neighbours 2 Te at 1.91–2.00 Å
Volume 225.3 Å³ per formula unit, formation energy −1.262 eV/atom